Crystal structures (computed, from a machine-learned potential, ±3 kJ/mol per atom)

NbO2F
Space group P1 (No. 1), 16 atoms in the conventional cell
Cell: a = 5.559 Å, b = 5.733 Å, c = 7.406 Å, α = 89.79 °, β = 89.99 °, γ = 89.98 °
Nb ×1 at 0.9420 0.4789 0.9955; neighbours 4 O at 1.76–2.27 Å, 2 F at 2.01–2.06 Å
Nb ×1 at 0.5590 0.9797 0.5044; neighbours 4 O at 1.76–2.27 Å, 2 F at 2.01–2.05 Å
Nb ×1 at 0.0584 0.4793 0.4955; neighbours 4 O at 1.76–2.27 Å, 2 F at 2.01–2.06 Å
Nb ×1 at 0.4406 0.9801 0.0045; neighbours 4 O at 1.76–2.27 Å, 2 F at 2.01–2.06 Å
O ×1 at 0.2753 0.2613 0.5318; neighbours 2 Nb at 1.76–2.27 Å
O ×1 at 0.0648 0.5044 0.2447; neighbours 2 Nb at 1.86–1.97 Å
O ×1 at 0.2165 0.7694 0.9685; neighbours 2 Nb at 1.76–2.27 Å
O ×1 at 0.5647 0.0029 0.7553; neighbours 2 Nb at 1.86–1.97 Å
O ×1 at 0.4352 0.0043 0.2552; neighbours 2 Nb at 1.86–1.97 Å
O ×1 at 0.7283 0.2581 0.0315; neighbours 2 Nb at 1.76–2.27 Å
O ×1 at 0.9354 0.5042 0.7447; neighbours 2 Nb at 1.86–1.97 Å
O ×1 at 0.7801 0.7662 0.4681; neighbours 2 Nb at 1.76–2.27 Å
F ×1 at 0.2792 0.7499 0.5395; neighbours 2 Nb at 2.01–2.05 Å
F ×1 at 0.7167 0.7460 0.0399; neighbours 2 Nb at 2.01–2.06 Å
F ×1 at 0.2307 0.2594 0.9603; neighbours 2 Nb at 2.01–2.06 Å
F ×1 at 0.7732 0.2559 0.4607; neighbours 2 Nb at 2.01–2.06 Å
Volume 59.0 Å³ per formula unit, formation energy -1116 kJ/mol

---

KPrDyGeO6
Space group P1 (No. 1), 10 atoms in the conventional cell
Cell: a = 5.582 Å, b = 5.584 Å, c = 5.590 Å, α = 119.38 °, β = 90.25 °, γ = 119.41 °
K ×1 at 0.7517 0.5017 0.2506; neighbours 12 O at 2.57–3.10 Å
Pr ×1 at 0.2626 0.4998 0.7330; neighbours 12 O at 2.40–3.26 Å
Dy ×1 at 0.0003 0.0000 0.9986; neighbours 6 O at 2.11–2.17 Å
Ge ×1 at 0.5010 0.0000 0.4994; neighbours 6 O at 1.89–1.91 Å
O ×1 at 0.6929 0.0058 0.7836; neighbours 1 Ge at 1.89 Å, 1 Dy at 2.11 Å, 2 Pr at 2.53–3.16 Å, 2 K at 2.57–3.10 Å
O ×1 at 0.2818 0.9242 0.1767; neighbours 1 Ge at 1.91 Å, 1 Dy at 2.17 Å, 2 Pr at 2.40–3.25 Å, 2 K at 2.80–2.93 Å
O ×1 at 0.8046 0.0440 0.3376; neighbours 1 Ge at 1.89 Å, 1 Dy at 2.16 Å, 2 Pr at 2.44–3.26 Å, 2 K at 2.68–2.97 Å
O ×1 at 0.2281 0.0250 0.6996; neighbours 1 Ge at 1.91 Å, 1 Dy at 2.12 Å, 2 Pr at 2.47–3.12 Å, 2 K at 2.65–3.06 Å
O ×1 at 0.2811 0.5280 0.3009; neighbours 1 Ge at 1.90 Å, 1 Dy at 2.13 Å, 2 Pr at 2.50–3.10 Å, 2 K at 2.71–2.89 Å
O ×1 at 0.6959 0.4714 0.7200; neighbours 1 Ge at 1.90 Å, 1 Dy at 2.14 Å, 2 Pr at 2.50–3.09 Å, 2 K at 2.72–2.89 Å
Volume 125.2 Å³ per formula unit, formation energy -2622 kJ/mol

---

WSb2O6
Space group P2_1 (No. 4), 18 atoms in the conventional cell
Cell: a = 5.532 Å, b = 4.926 Å, c = 9.206 Å, β = 96.87 °
Sb ×2 at 0.6125 0.9491 0.1696; neighbours 4 O at 1.98–2.43 Å
Sb ×2 at 0.1140 0.5470 0.1670; neighbours 4 O at 1.98–2.42 Å
W ×2 at 0.7591 0.5448 0.5107; neighbours 6 O at 1.79–2.13 Å
O ×2 at 0.4539 0.2919 0.4410; neighbours 2 W at 1.79–2.13 Å
O ×2 at 0.9559 0.2156 0.4376; neighbours 2 W at 1.80–2.11 Å
O ×2 at 0.7610 0.3446 0.6841; neighbours 1 W at 1.88 Å, 1 Sb at 2.07 Å
O ×2 at 0.7359 0.6397 0.3118; neighbours 1 W at 1.88 Å, 1 Sb at 2.07 Å
O ×2 at 0.3877 0.6848 0.0620; neighbours 3 Sb at 1.98–2.43 Å
O ×2 at 0.8915 0.8215 0.0669; neighbours 3 Sb at 1.98–2.42 Å
Volume 124.5 Å³ per formula unit, formation energy -1588 kJ/mol